# Crystal structures (calculated, ±0.03 eV per atom)

Na5Cr2C4PO16
Space group Fdd2 (No. 43), 224 atoms in the conventional cell
Cell: a = 13.581 Å, b = 13.629 Å, c = 13.860 Å
Na ×16 at 0.9869 0.2963 0.8808
Na ×16 at 0.5460 0.7614 0.6300
Na ×8 at 0.7500 0.7500 0.8315
Cr ×16 at 0.6244 0.6235 0.9981
P ×8 at 0.7500 0.7500 0.6300
C ×16 at 0.6617 0.1621 0.7078
C ×16 at 0.3383 0.6620 0.5363
O ×16 at 0.9833 0.1480 0.9731
O ×16 at 0.8539 0.2677 0.7673
O ×16 at 0.5171 0.6483 0.7721
O ×16 at 0.6847 0.8146 0.6963
O ×16 at 0.8951 0.3500 0.6356
O ×16 at 0.3976 0.6486 0.6072
O ×16 at 0.3168 0.3173 0.5704
O ×16 at 0.1481 0.2664 0.9777
Volume 320.7 Å³ per formula unit, formation energy -55.45 eV per formula unit

---

Li2VSi2O6
Space group Pmn2_1 (No. 31), 66 atoms in the conventional cell
Cell: a = 9.979 Å, b = 7.096 Å, c = 9.954 Å
Li ×2 at 0.5000 0.9646 0.5046
Li ×2 at 0.5000 0.2866 0.7988
Li ×4 at 0.7312 0.7999 0.4522
Li ×4 at 0.6954 0.2289 0.4984
V ×2 at 0.5000 0.4879 0.0279
V ×2 at 0.5000 0.7512 0.2434
V ×2 at 0.5000 0.2315 0.2507
Si ×2 at 0.5000 0.4884 0.5304
Si ×2 at 0.5000 0.0046 0.9569
Si ×4 at 0.7224 0.5204 0.7560
Si ×4 at 0.7213 0.9589 0.7389
O ×2 at 0.5000 0.8016 0.0258
O ×2 at 0.5000 0.6879 0.4573
O ×2 at 0.5000 0.1873 0.0513
O ×2 at 0.5000 0.2935 0.4486
O ×4 at 0.6226 0.0559 0.8507
O ×4 at 0.6304 0.4538 0.6282
O ×4 at 0.6251 0.5099 0.2090
O ×4 at 0.6303 0.9805 0.2840
O ×4 at 0.6781 0.9958 0.5876
O ×4 at 0.6651 0.4209 0.8879
O ×4 at 0.7045 0.7416 0.7852
Volume 117.5 Å³ per formula unit, formation energy -30.13 eV per formula unit

---

Ga3O5
Space group Pnma (No. 62), 32 atoms in the conventional cell
Cell: a = 8.671 Å, b = 6.038 Å, c = 7.871 Å
Ga ×4 at 0.7095 0.2500 0.3063
Ga ×4 at 0.5000 0.0000 0.0000
Ga ×4 at 0.7191 0.2500 0.7190
O ×8 at 0.8223 0.0003 0.3352
O ×4 at 0.5930 0.2500 0.1206
O ×4 at 0.9091 0.2500 0.6247
O ×4 at 0.5853 0.2500 0.5159
Volume 103.0 Å³ per formula unit, formation energy -15.12 eV per formula unit

---

Nb3ClO7
Space group Pnma (No. 62), 44 atoms in the conventional cell
Cell: a = 15.417 Å, b = 10.887 Å, c = 3.849 Å
Nb ×8 at 0.3351 0.5381 0.5006
Nb ×4 at 0.0332 0.7500 0.0591
Cl ×4 at 0.2438 0.2500 0.0076
O ×8 at 0.9335 0.6259 0.0068
O ×4 at 0.0252 0.7500 0.5181
O ×8 at 0.6155 0.6161 0.4930
O ×8 at 0.2999 0.9684 0.0021
Volume 161.5 Å³ per formula unit, formation energy -29.61 eV per formula unit

* * *

# Crystal structures (±1.2 kcal/mol per atom)

TbEu2TaO6
Space group Fm-3m (No. 225), 40 atoms in the conventional cell
Cell: a = 8.341 Å
Tb ×4 at 0.0000 0.5000 0.5000; neighbours 6 O at 2.20 Å
Eu ×8 at 0.7500 0.7500 0.7500; neighbours 12 O at 2.95 Å
Ta ×4 at 0.0000 0.0000 0.5000; neighbours 6 O at 1.97 Å
O ×24 at 0.7362 0.0000 0.0000; neighbours 1 Ta at 1.97 Å, 1 Tb at 2.20 Å, 4 Eu at 2.95 Å
Volume 145.1 Å³ per formula unit, formation energy -784 kcal/mol
Same arrangement of atoms: Cs2AgYF6, HfTiSn2O6, K2ScAuCl6, K2AgSbBr6

---

H3ClO5
Space group P2_1/c (No. 14), 36 atoms in the conventional cell
Cell: a = 5.294 Å, b = 9.215 Å, c = 8.510 Å, β = 120.36 °
H ×4 at 0.6030 0.2719 0.2371; neighbours 1 O at 1.00 Å
H ×4 at 0.4367 0.8983 0.8229; neighbours 1 O at 0.99 Å
H ×4 at 0.3339 0.1751 0.2259; neighbours 1 O at 0.99 Å
Cl ×4 at 0.0590 0.9676 0.2829; neighbours 4 O at 1.42–1.45 Å
O ×4 at 0.1187 0.1219 0.3022; neighbours 1 Cl at 1.45 Å
O ×4 at 0.2553 0.0516 0.8103; neighbours 1 Cl at 1.45 Å
O ×4 at 0.1701 0.5931 0.6723; neighbours 1 Cl at 1.45 Å
O ×4 at 0.4589 0.3071 0.6714; neighbours 3 H at 0.99 Å
O ×4 at 0.1935 0.8980 0.4554; neighbours 1 Cl at 1.42 Å
Volume 89.6 Å³ per formula unit, formation energy -108 kcal/mol

* * *

# SeO2 with oxides of the 3d metals (±0.15 eV)

{"element": "Mn", "reaction": "MnO + SeO2 = MnSeO3", "energy per formula unit of product (eV)": "−1.02"}
{"element": "Co", "reaction": "CoO + SeO2 = CoSeO3", "energy per formula unit of product (eV)": "−0.84"}
{"element": "Ni", "reaction": "NiO + SeO2 = NiSeO3", "energy per formula unit of product (eV)": "−0.72"}
{"element": "Cu", "reaction": "CuO + SeO2 = CuSeO3", "energy per formula unit of product (eV)": "−0.54"}
{"element": "Zn", "reaction": "ZnO + SeO2 = ZnSeO3", "energy per formula unit of product (eV)": "−0.70"}